Crystal structure (computed, from a machine-learned potential, ±3 kJ/mol per atom)

### WTeS
Space group P3m1 (No. 156), 12 atoms in the conventional cell
Cell: a = 3.322 Å, c = 35.557 Å
Te ×1 at 0.6667 0.3333 0.3360; neighbours 3 W at 2.69 Å
Te ×1 at 0.6667 0.3333 0.7071; neighbours 3 W at 2.69 Å
Te ×1 at 0.6667 0.3333 0.2300; neighbours 3 W at 2.69 Å
Te ×1 at 0.6667 0.3333 0.6013; neighbours 3 W at 2.69 Å
W ×1 at 0.6667 0.3333 0.0971; neighbours 6 S at 2.44 Å
W ×1 at 0.6667 0.3333 0.4685; neighbours 6 S at 2.44 Å
W ×1 at 0.0000 0.0000 0.2830; neighbours 6 Te at 2.69 Å, 6 W at 3.32 Å
W ×1 at 0.0000 0.0000 0.6542; neighbours 6 Te at 2.69 Å, 6 W at 3.32 Å
S ×1 at 0.0000 0.0000 0.0546; neighbours 3 W at 2.44 Å
S ×1 at 0.0000 0.0000 0.4260; neighbours 3 W at 2.44 Å
S ×1 at 0.0000 0.0000 0.1398; neighbours 3 W at 2.44 Å
S ×1 at 0.0000 0.0000 0.5111; neighbours 3 W at 2.44 Å
Volume 84.9 Å³ per formula unit, formation energy -118 kJ/mol

Crystal structures (±0.05 eV/atom)

LiAlH4
Space group I4_1/a (No. 88), 24 atoms in the conventional cell
Cell: a = 4.525 Å, c = 10.280 Å
Li ×4; neighbours 8 H at 2.03–2.20 Å
Al ×4; neighbours 4 H at 1.63 Å
H ×16; neighbours 1 Al at 1.63 Å, 2 Li at 2.03–2.20 Å
Volume 52.6 Å³ per formula unit, formation energy -0.199 eV/atom

Bi2TeO6
Space group Cmce (No. 64), 36 atoms in the conventional cell
Cell: a = 5.341 Å, b = 16.481 Å, c = 5.348 Å
Bi ×8; neighbours 7 O at 2.23–2.88 Å
Te ×4; neighbours 6 O at 1.86–1.94 Å
O ×8; neighbours 1 Te at 1.86 Å, 3 Bi at 2.43–2.88 Å
O ×8; neighbours 2 Te at 1.94 Å
O ×8; neighbours 4 Bi at 2.23–2.34 Å
Volume 117.7 Å³ per formula unit, formation energy -1.224 eV/atom

Ag2MgGe2O6
Space group Pmm2 (No. 25), 11 atoms in the conventional cell
Cell: a = 2.854 Å, b = 7.278 Å, c = 5.939 Å
Mg ×1; neighbours 5 O at 1.95–2.05 Å
Ag ×1; neighbours 4 O at 2.24–2.39 Å
Ag ×1; neighbours 6 O at 2.46–2.61 Å
Ge ×2; neighbours 6 O at 1.80–2.05 Å, 2 Ge at 2.85 Å
O ×2; neighbours 2 Ge at 1.84 Å, 2 Ag at 2.39–2.46 Å
O ×1; neighbours 1 Mg at 1.95 Å, 2 Ge at 2.04 Å, 2 Ag at 2.24 Å
O ×1; neighbours 2 Ge at 1.80 Å, 2 Ag at 2.49 Å
O ×2; neighbours 2 Mg at 2.05 Å, 2 Ge at 2.05 Å, 1 Ag at 2.61 Å
Volume 123.4 Å³ per formula unit, formation energy -1.391 eV/atom

FeNiSn
Space group P6_3/mmc (No. 194), 6 atoms in the conventional cell
Cell: a = 4.355 Å, c = 5.224 Å
Fe ×2; neighbours 5 Sn at 2.51–2.61 Å, 6 Ni at 2.83 Å
Ni ×2; neighbours 2 Ni at 2.61 Å, 6 Sn at 2.83 Å, 6 Fe at 2.83 Å
Sn ×2; neighbours 5 Fe at 2.51–2.61 Å, 6 Ni at 2.83 Å
Volume 42.9 Å³ per formula unit, formation energy 0.111 eV/atom

NaSrSmFeO6
Space group F-43m (No. 216), 40 atoms in the conventional cell
Cell: a = 8.043 Å
Na ×4; neighbours 12 O at 2.85 Å
Sr ×4; neighbours 12 O at 2.85 Å
Sm ×4; neighbours 6 O at 2.19 Å
Fe ×4; neighbours 6 O at 1.84 Å
O ×24; neighbours 1 Fe at 1.84 Å, 1 Sm at 2.19 Å, 2 Na at 2.85 Å, 2 Sr at 2.85 Å
Volume 130.1 Å³ per formula unit, formation energy -2.139 eV/atom

Li5Fe5Si7O24
Space group P1 (No. 1), 41 atoms in the conventional cell
Cell: a = 7.682 Å, b = 7.744 Å, c = 9.340 Å, α = 88.58 °, β = 89.73 °, γ = 89.10 °
Li ×1; neighbours 4 O at 1.96–2.16 Å
Li ×1; neighbours 4 O at 1.87–2.07 Å
Li ×1; neighbours 4 O at 1.91–2.12 Å
Li ×1; neighbours 4 O at 1.87–2.11 Å
Li ×1; neighbours 4 O at 1.92–2.22 Å
Fe ×1; neighbours 4 O at 1.78–1.91 Å
Fe ×1; neighbours 4 O at 1.82–1.93 Å
Fe ×1; neighbours 4 O at 1.79–1.90 Å
Fe ×1; neighbours 4 O at 1.78–1.93 Å
Fe ×1; neighbours 4 O at 1.83–1.90 Å
Si ×1; neighbours 4 O at 1.61 Å
Si ×1; neighbours 4 O at 1.60–1.63 Å
Si ×1; neighbours 4 O at 1.59–1.64 Å
Si ×1; neighbours 4 O at 1.59–1.64 Å
Si ×1; neighbours 4 O at 1.60–1.65 Å
Si ×1; neighbours 4 O at 1.61–1.64 Å
Si ×1; neighbours 4 O at 1.60–1.64 Å
O ×1; neighbours 1 Si at 1.59 Å, 1 Fe at 1.84 Å
O ×1; neighbours 2 Si at 1.62 Å
O ×1; neighbours 2 Si at 1.61 Å
O ×1; neighbours 2 Si at 1.61 Å
O ×1; neighbours 2 Si at 1.61 Å
O ×1; neighbours 1 Si at 1.61 Å, 1 Fe at 1.84 Å, 1 Li at 1.94 Å
O ×1; neighbours 2 Si at 1.63 Å, 1 Li at 2.06 Å
O ×1; neighbours 2 Si at 1.60–1.64 Å
O ×1; neighbours 1 Si at 1.62 Å, 1 Fe at 1.87 Å, 1 Li at 1.96 Å
O ×1; neighbours 2 Si at 1.64 Å, 1 Li at 2.03 Å
O ×1; neighbours 1 Si at 1.60 Å, 1 Fe at 1.91 Å, 1 Li at 2.03 Å
O ×1; neighbours 1 Si at 1.59 Å, 1 Fe at 1.82 Å
O ×1; neighbours 2 Fe at 1.78–1.83 Å, 1 Li at 1.87 Å
O ×1; neighbours 1 Si at 1.62 Å, 1 Fe at 1.93 Å, 2 Li at 1.97–1.99 Å
O ×1; neighbours 1 Si at 1.63 Å, 1 Fe at 1.93 Å, 2 Li at 2.07–2.12 Å
O ×1; neighbours 2 Fe at 1.79–1.83 Å, 1 Li at 1.87 Å
O ×1; neighbours 1 Si at 1.61 Å, 1 Fe at 1.85 Å, 1 Li at 1.94 Å
O ×1; neighbours 1 Si at 1.61 Å, 1 Fe at 1.88 Å, 1 Li at 2.16 Å
O ×1; neighbours 1 Si at 1.60 Å, 1 Fe at 1.84 Å
O ×1; neighbours 1 Si at 1.63 Å, 1 Fe at 1.82 Å, 1 Li at 1.91 Å
O ×1; neighbours 2 Fe at 1.78–1.83 Å, 1 Li at 1.92 Å
O ×1; neighbours 1 Si at 1.62 Å, 1 Fe at 1.90 Å, 2 Li at 2.11–2.22 Å
O ×1; neighbours 1 Si at 1.64 Å, 1 Fe at 1.90 Å, 2 Li at 1.97–2.04 Å
O ×1; neighbours 1 Si at 1.60 Å, 1 Fe at 1.89 Å, 1 Li at 1.91 Å
Volume 555.4 Å³ per formula unit, formation energy -2.522 eV/atom